Ternary fluorides from SrF2 and fluorides of the 3d metals (computed, ±1.2 kcal/mol)

Cr: reaction CrF3 + SrF2 → SrCrF5; energy per formula unit of product -2 kcal/mol. Fe: reaction FeF3 + SrF2 → SrFeF5; energy per formula unit of product -3 kcal/mol. Co: reaction CoF3 + SrF2 → SrCoF5; energy per formula unit of product -4 kcal/mol.

* * *

Ternary fluorides from ZnF2 and fluorides of the alkali metals (±4 kJ/mol)

element: Na, K, Rb
reaction: NaF + ZnF2 ⟶ NaZnF3, KF + ZnF2 ⟶ KZnF3, RbF + ZnF2 ⟶ RbZnF3
reaction energy per formula unit formed (kJ/mol): -14, -49, -50

* * *

Average Mg voltages between lowest structures, 0 K (±0.13 V)

Ba2CuMo2F14: step Ba2CuMo2F14 to Ba2MgCuMo2F14; Mg per unit of it 0 to 1; voltage against Mg metal 2.88 V. CrF4: step CrF4 to MgCrF4; Mg per unit of it 0 to 1; voltage against Mg metal 3.60 V. CrF6: step CrF6 to MgCr2F12; Mg per unit of it 0 to 0.5; voltage against Mg metal 6.00 V. CrF6: step MgCr2F12 to MgCrF6; Mg per unit of it 0.5 to 1; voltage against Mg metal 5.93 V. MoF6: step MoF6 to MgMoF6; Mg per unit of it 0 to 1; voltage against Mg metal 3.67 V.